## Crystal structure (computed, machine-learned potential, ±0.03 eV per atom)

### Rb4SnO3
Space group Pbca (No. 61), 64 atoms in the conventional cell
Cell: a = 6.667 Å, b = 11.559 Å, c = 19.748 Å
Rb ×8 at 0.5332 0.6109 0.7039
Rb ×8 at 0.6232 0.3233 0.6595
Rb ×8 at 0.7223 0.6900 0.9442
Rb ×8 at 0.7370 0.5584 0.5378
Sn ×8 at 0.6070 0.4303 0.8526
O ×8 at 0.5360 0.0868 0.6563
O ×8 at 0.5454 0.8533 0.5694
O ×8 at 0.6347 0.9769 0.9010
Volume 190.2 Å³ per formula unit, formation energy -11.90 eV per formula unit